Relaxed crystal structure (calculated, ±0.05 eV per atom)

Zr5Zn4Si4
Space group I4/m (No. 87), 26 atoms in the conventional cell
Cell: a = 10.748 Å, c = 3.804 Å
Zr ×8 at 0.2990 0.6288 0.0000
Zr ×2 at 0.0000 0.0000 0.0000
Zn ×8 at 0.9135 0.3951 0.5000
Si ×8 at 0.0602 0.7560 0.0000
Volume 219.7 Å³ per formula unit, formation energy -8.14 eV per formula unit